Crystal structures (computed, from a machine-learned potential, ±0.03 eV per atom)

### Li5Co3Ni2O10
Space group P1 (No. 1), 20 atoms in the conventional cell
Cell: a = 4.875 Å, b = 5.010 Å, c = 7.503 Å, α = 103.30 °, β = 108.20 °, γ = 99.86 °
Li ×1 at 0.2030 0.5079 0.4153; neighbours 6 O at 2.00–2.20 Å
Li ×1 at 0.3896 0.4872 0.7775; neighbours 6 O at 1.97–2.26 Å
Li ×1 at 0.0028 0.0041 0.5010; neighbours 6 O at 2.02–2.09 Å
Li ×1 at 0.6119 0.5142 0.2193; neighbours 6 O at 1.97–2.24 Å
Li ×1 at 0.8061 0.4927 0.5920; neighbours 6 O at 1.98–2.27 Å
Co ×1 at 1.0000 0.4971 0.0013; neighbours 6 O at 2.00–2.11 Å
Co ×1 at 0.1992 0.9934 0.8984; neighbours 6 O at 1.89–1.95 Å
Co ×1 at 0.8000 0.9980 0.1028; neighbours 6 O at 1.90–1.94 Å
Ni ×1 at 0.5919 0.9944 0.6942; neighbours 6 O at 1.89–2.10 Å
Ni ×1 at 0.4024 0.0111 0.3036; neighbours 6 O at 1.84–1.94 Å
O ×1 at 0.8210 0.7661 0.8643; neighbours 3 Co at 1.90–2.03 Å, 1 Ni at 2.10 Å, 2 Li at 2.13–2.15 Å
O ×1 at 0.5942 0.2079 0.9440; neighbours 3 Co at 1.92–2.10 Å, 1 Ni at 1.93 Å, 2 Li at 2.24 Å
O ×1 at 0.4080 0.2434 0.5344; neighbours 2 Ni at 1.84–2.05 Å, 4 Li at 1.98–2.04 Å
O ×1 at 0.0116 0.7782 0.2438; neighbours 2 Co at 1.91–2.01 Å, 1 Ni at 1.91 Å, 3 Li at 2.02–2.20 Å
O ×1 at 0.2190 0.7689 0.6656; neighbours 1 Co at 1.89 Å, 1 Ni at 1.89 Å, 4 Li at 1.97–2.07 Å
O ×1 at 0.7736 0.2303 0.3318; neighbours 1 Ni at 1.87 Å, 1 Co at 1.90 Å, 4 Li at 1.97–2.12 Å
O ×1 at 0.9920 0.2175 0.7609; neighbours 2 Co at 1.90–2.00 Å, 1 Ni at 1.92 Å, 3 Li at 2.02–2.20 Å
O ×1 at 0.5767 0.7855 0.4461; neighbours 2 Ni at 1.86–1.89 Å, 4 Li at 1.99–2.27 Å
O ×1 at 0.4094 0.7855 0.0608; neighbours 3 Co at 1.91–2.10 Å, 1 Ni at 1.92 Å, 2 Li at 2.17–2.26 Å
O ×1 at 0.1876 0.2165 0.1429; neighbours 3 Co at 1.91–2.11 Å, 1 Ni at 1.94 Å, 2 Li at 2.15–2.19 Å
Volume 163.4 Å³ per formula unit, formation energy -32.16 eV per formula unit

### Li2CoNi3O8
Space group C2/m (No. 12), 28 atoms in the conventional cell
Cell: a = 9.740 Å, b = 5.566 Å, c = 5.714 Å, β = 123.82 °
Li ×2 at 0.5000 0.5000 0.0000; neighbours 6 O at 2.01–2.12 Å
Li ×2 at 0.5000 0.0000 0.0000; neighbours 6 O at 2.10–2.15 Å
Co ×2 at 0.5000 0.5000 0.5000; neighbours 6 O at 1.91 Å
Ni ×4 at 0.7500 0.2500 0.5000; neighbours 6 O at 1.86 Å
Ni ×2 at 0.5000 0.0000 0.5000; neighbours 6 O at 1.88–2.06 Å
O ×8 at 0.5205 0.7534 0.2956; neighbours 2 Ni at 1.86–1.88 Å, 1 Co at 1.91 Å, 2 Li at 2.10–2.12 Å
O ×4 at 0.7464 0.5000 0.2803; neighbours 3 Ni at 1.86–2.06 Å, 1 Li at 2.01 Å
O ×4 at 0.7638 0.0000 0.2954; neighbours 2 Ni at 1.87 Å, 1 Co at 1.91 Å, 1 Li at 2.15 Å
Volume 128.7 Å³ per formula unit, formation energy -18.51 eV per formula unit

### Li5Co2Ni3O10
Space group P-1 (No. 2), 20 atoms in the conventional cell
Cell: a = 4.924 Å, b = 4.940 Å, c = 7.455 Å, α = 102.63 °, β = 109.17 °, γ = 99.48 °
Li ×1 at 0.0000 0.0000 0.5000; neighbours 6 O at 2.01–2.06 Å
Li ×2 at 0.2031 0.5009 0.4128; neighbours 6 O at 1.99–2.18 Å
Li ×2 at 0.3872 0.4882 0.7820; neighbours 6 O at 1.98–2.19 Å
Co ×2 at 0.5951 0.9955 0.6959; neighbours 6 O at 1.88–1.96 Å
Ni ×1 at 0.0000 0.5000 0.0000; neighbours 6 O at 1.97–2.06 Å
Ni ×2 at 0.2008 0.0000 0.8975; neighbours 6 O at 1.87–2.02 Å
O ×2 at 0.7995 0.7725 0.8593; neighbours 3 Ni at 1.91–2.06 Å, 1 Co at 1.96 Å, 2 Li at 2.09–2.17 Å
O ×2 at 0.6105 0.2285 0.9467; neighbours 3 Ni at 1.92–2.02 Å, 1 Co at 1.94 Å, 2 Li at 2.15–2.19 Å
O ×2 at 0.4202 0.2276 0.5475; neighbours 2 Co at 1.88 Å, 4 Li at 1.99–2.08 Å
O ×2 at 0.0092 0.7724 0.2397; neighbours 2 Ni at 1.89–1.97 Å, 1 Co at 1.94 Å, 3 Li at 2.04–2.18 Å
O ×2 at 0.2197 0.7768 0.6669; neighbours 1 Ni at 1.87 Å, 1 Co at 1.90 Å, 4 Li at 1.98–2.11 Å
Volume 161.5 Å³ per formula unit, formation energy -32.10 eV per formula unit

### Li5Co2Ni3O10
Space group P2/m (No. 10), 40 atoms in the conventional cell
Cell: a = 5.661 Å, b = 2.781 Å, c = 20.814 Å, β = 97.67 °
Li ×2 at 0.5986 0.5000 0.7018; neighbours 6 O at 2.07–2.25 Å
Li ×2 at 0.8028 0.0000 0.5985; neighbours 6 O at 2.02–2.13 Å
Li ×1 at 0.0000 0.5000 0.5000; neighbours 6 O at 2.07–2.09 Å
Li ×2 at 0.6053 0.0000 0.1955; neighbours 6 O at 2.06–2.13 Å
Li ×1 at 0.0000 0.0000 0.0000; neighbours 6 O at 2.00–2.08 Å
Li ×2 at 0.8041 0.5000 0.0962; neighbours 6 O at 2.06–2.10 Å
Co ×1 at 0.5000 0.5000 0.5000; neighbours 6 O at 1.90–1.93 Å
Co ×2 at 0.3000 0.5000 0.0964; neighbours 6 O at 1.90–1.94 Å
Co ×1 at 0.5000 0.0000 0.0000; neighbours 6 O at 1.90–1.92 Å
Ni ×2 at 0.0988 0.5000 0.7016; neighbours 6 O at 1.90–2.08 Å
Ni ×2 at 0.2964 0.0000 0.5983; neighbours 6 O at 1.89–2.13 Å
Ni ×2 at 0.1000 0.0000 0.1954; neighbours 6 O at 1.89–2.13 Å
O ×2 at 0.1253 0.5000 0.8023; neighbours 3 Ni at 1.89–2.08 Å, 3 Li at 2.06–2.10 Å
O ×2 at 0.3284 0.0000 0.7015; neighbours 3 Ni at 1.90–2.13 Å, 3 Li at 2.07–2.13 Å
O ×2 at 0.8692 0.0000 0.7018; neighbours 3 Ni at 1.90–2.13 Å, 3 Li at 2.07–2.13 Å
O ×2 at 0.0728 0.5000 0.6013; neighbours 3 Ni at 1.89–2.07 Å, 3 Li at 2.06–2.09 Å
O ×2 at 0.2705 0.0000 0.4989; neighbours 2 Co at 1.90 Å, 3 Li at 2.02–2.07 Å, 1 Ni at 2.05 Å
O ×2 at 0.5216 0.5000 0.5931; neighbours 2 Ni at 1.90 Å, 1 Co at 1.93 Å, 3 Li at 2.11–2.25 Å
O ×2 at 0.0722 0.0000 0.0966; neighbours 2 Co at 1.90 Å, 3 Li at 2.00–2.06 Å, 1 Ni at 2.04 Å
O ×2 at 0.3270 0.5000 0.1902; neighbours 2 Ni at 1.91 Å, 1 Co at 1.94 Å, 3 Li at 2.09–2.23 Å
O ×2 at 0.5302 0.0000 0.0931; neighbours 3 Co at 1.91 Å, 3 Li at 2.08–2.12 Å
O ×2 at 0.2743 0.5000 0.0045; neighbours 3 Co at 1.90 Å, 3 Li at 2.08 Å
Volume 162.4 Å³ per formula unit, formation energy -32.69 eV per formula unit

### Li6Co5Ni3O16
Space group P1 (No. 1), 30 atoms in the conventional cell
Cell: a = 5.542 Å, b = 5.568 Å, c = 9.030 Å, α = 90.55 °, β = 90.09 °, γ = 119.75 °
Li ×1 at 0.8303 0.1623 0.5527; neighbours 6 O at 1.94–2.19 Å
Li ×1 at 0.8282 0.6592 0.5528; neighbours 6 O at 1.92–2.10 Å
Li ×1 at 0.3321 0.1644 0.5531; neighbours 6 O at 1.94–2.16 Å
Li ×1 at 0.6688 0.8426 0.0488; neighbours 6 O at 1.89–2.12 Å
Li ×1 at 0.1696 0.3374 0.0509; neighbours 6 O at 1.93–2.15 Å
Li ×1 at 0.1707 0.8318 0.0524; neighbours 6 O at 1.91–2.11 Å
Co ×1 at 0.8283 0.1689 0.2854; neighbours 6 O at 1.87–1.94 Å
Co ×1 at 0.6715 0.3367 0.0123; neighbours 6 O at 1.92–1.94 Å
Co ×1 at 0.6651 0.8313 0.7855; neighbours 6 O at 1.88–1.93 Å
Co ×1 at 0.1702 0.3366 0.7857; neighbours 6 O at 1.87–1.92 Å
Co ×1 at 0.3266 0.6579 0.5144; neighbours 6 O at 1.90–1.95 Å
Ni ×1 at 0.8297 0.6642 0.2856; neighbours 6 O at 1.86–1.91 Å
Ni ×1 at 0.3340 0.1722 0.2861; neighbours 6 O at 1.86–2.04 Å
Ni ×1 at 0.1697 0.8320 0.7859; neighbours 6 O at 1.85–1.92 Å
O ×1 at 0.8447 0.1603 0.9078; neighbours 3 Co at 1.92 Å, 2 Li at 2.01 Å
O ×1 at 0.9664 0.4844 0.1591; neighbours 1 Ni at 1.90 Å, 2 Co at 1.92–1.93 Å, 2 Li at 1.95 Å
O ×1 at 0.5184 0.0435 0.1537; neighbours 2 Co at 1.91 Å, 2 Li at 1.91–1.94 Å, 1 Ni at 1.92 Å
O ×1 at 0.6653 0.3396 0.3937; neighbours 2 Ni at 1.86 Å, 1 Co at 1.87 Å, 3 Li at 2.10–2.19 Å
O ×1 at 0.8458 0.6826 0.9059; neighbours 1 Ni at 1.91 Å, 2 Co at 1.93 Å, 2 Li at 2.04–2.07 Å
O ×1 at 0.5283 0.5016 0.1481; neighbours 2 Li at 1.89–1.93 Å, 2 Ni at 1.90–2.04 Å, 1 Co at 1.92 Å
O ×1 at 0.6749 0.8388 0.4056; neighbours 1 Ni at 1.91 Å, 2 Co at 1.94 Å, 2 Li at 2.04–2.09 Å
O ×1 at 0.3225 0.1614 0.9068; neighbours 1 Ni at 1.92 Å, 2 Co at 1.92 Å, 2 Li at 2.04–2.08 Å
O ×1 at 0.4833 0.5158 0.6571; neighbours 3 Co at 1.91–1.93 Å, 2 Li at 1.92–1.94 Å
O ×1 at 0.1531 0.3137 0.4107; neighbours 2 Co at 1.90–1.92 Å, 1 Ni at 1.91 Å, 2 Li at 2.02–2.04 Å
O ×1 at 0.4808 0.9621 0.6570; neighbours 1 Ni at 1.91 Å, 2 Co at 1.92–1.94 Å, 2 Li at 1.94 Å
O ×1 at 0.3342 0.6697 0.8941; neighbours 1 Ni at 1.85 Å, 2 Co at 1.87 Å, 3 Li at 2.11–2.15 Å
O ×1 at 0.0342 0.5152 0.6584; neighbours 2 Co at 1.91 Å, 1 Ni at 1.91 Å, 2 Li at 1.94 Å
O ×1 at 0.1505 0.8250 0.4117; neighbours 1 Co at 1.90 Å, 2 Ni at 1.91–2.04 Å, 2 Li at 2.01–2.07 Å
O ×1 at 0.9977 0.9962 0.1820; neighbours 2 Ni at 1.87 Å, 1 Co at 1.89 Å, 3 Li at 1.98–2.04 Å
O ×1 at 0.0017 0.9968 0.6807; neighbours 1 Ni at 1.86 Å, 2 Co at 1.88 Å, 3 Li at 1.97–1.99 Å
Volume 241.9 Å³ per formula unit, formation energy -45.03 eV per formula unit

### Li10CoNi9O20
Space group P1 (No. 1), 40 atoms in the conventional cell
Cell: a = 2.887 Å, b = 10.939 Å, c = 11.527 Å, α = 113.94 °, β = 90.46 °, γ = 97.47 °
Li ×1 at 0.0254 0.9993 0.7496; neighbours 6 O at 2.03–2.15 Å
Li ×1 at 0.7809 0.6001 0.3518; neighbours 6 O at 2.00–2.25 Å
Li ×1 at 0.5776 0.1990 0.4503; neighbours 6 O at 2.00–2.24 Å
Li ×1 at 0.8150 0.5995 0.8496; neighbours 6 O at 1.97–2.25 Å
Li ×1 at 0.5933 0.2004 0.9510; neighbours 6 O at 2.06–2.26 Å
Li ×1 at 0.3934 0.8000 0.0493; neighbours 6 O at 2.03–2.18 Å
Li ×1 at 0.4116 0.8010 0.5503; neighbours 6 O at 1.98–2.23 Å
Li ×1 at 0.1863 0.4006 0.1476; neighbours 6 O at 2.00–2.27 Å
Li ×1 at 0.9804 1.0000 0.2497; neighbours 6 O at 2.03–2.20 Å
Li ×1 at 0.2194 0.4011 0.6507; neighbours 6 O at 2.04–2.14 Å
Co ×1 at 0.6294 0.2002 0.7001; neighbours 6 O at 1.90–1.94 Å
Ni ×1 at 0.9976 0.0005 0.9999; neighbours 6 O at 1.89–2.09 Å
Ni ×1 at 0.2030 0.4011 0.8986; neighbours 6 O at 1.87–2.10 Å
Ni ×1 at 0.9965 0.9991 0.5016; neighbours 6 O at 1.88–2.10 Å
Ni ×1 at 0.7952 0.6003 0.0999; neighbours 6 O at 1.89–2.07 Å
Ni ×1 at 0.5610 0.2002 0.1999; neighbours 6 O at 1.88–2.10 Å
Ni ×1 at 0.8265 0.6003 0.5999; neighbours 6 O at 1.89–2.10 Å
Ni ×1 at 0.3917 0.8002 0.3002; neighbours 6 O at 1.88–2.09 Å
Ni ×1 at 0.1693 0.3988 0.4002; neighbours 6 O at 1.89–2.09 Å
Ni ×1 at 0.4345 0.8001 0.8000; neighbours 6 O at 1.88–2.10 Å
O ×1 at 0.8524 0.8083 0.4208; neighbours 3 Ni at 1.88–2.08 Å, 3 Li at 1.99–2.22 Å
O ×1 at 0.9315 0.7909 0.1786; neighbours 3 Ni at 1.89–2.09 Å, 3 Li at 2.03–2.18 Å
O ×1 at 0.4605 0.0095 0.1219; neighbours 3 Ni at 1.89–2.09 Å, 3 Li at 2.05–2.14 Å
O ×1 at 0.6599 0.4087 0.0204; neighbours 3 Ni at 1.89–2.10 Å, 3 Li at 2.03–2.14 Å
O ×1 at 0.9722 0.7908 0.6786; neighbours 3 Ni at 1.89–2.08 Å, 3 Li at 1.98–2.23 Å
O ×1 at 0.7270 0.4085 0.5224; neighbours 3 Ni at 1.89–2.09 Å, 3 Li at 2.08–2.11 Å
O ×1 at 0.6160 0.3898 0.2788; neighbours 3 Ni at 1.88–2.08 Å, 3 Li at 2.00–2.27 Å
O ×1 at 0.8911 0.8099 0.9224; neighbours 3 Ni at 1.88–2.10 Å, 3 Li at 2.08 Å
O ×1 at 0.7457 0.3922 0.7780; neighbours 2 Ni at 1.87–2.09 Å, 1 Co at 1.90 Å, 3 Li at 2.04–2.14 Å
O ×1 at 0.5540 0.0082 0.6222; neighbours 2 Ni at 1.88–2.08 Å, 1 Co at 1.90 Å, 3 Li at 2.03–2.15 Å
O ×1 at 0.3461 0.6096 0.2208; neighbours 3 Ni at 1.89–2.07 Å, 3 Li at 2.00–2.25 Å
O ×1 at 0.4383 0.9916 0.3803; neighbours 3 Ni at 1.88–2.10 Å, 3 Li at 2.03–2.20 Å
O ×1 at 0.3814 0.6097 0.7214; neighbours 3 Ni at 1.89–2.08 Å, 3 Li at 1.98–2.23 Å
O ×1 at 0.1009 0.1911 0.0771; neighbours 3 Ni at 1.89–2.10 Å, 3 Li at 2.06–2.10 Å
O ×1 at 0.0236 0.2083 0.3216; neighbours 3 Ni at 1.89–2.09 Å, 3 Li at 2.00–2.21 Å
O ×1 at 0.2674 0.5901 0.4776; neighbours 3 Ni at 1.89–2.10 Å, 3 Li at 2.06–2.11 Å
O ×1 at 0.5374 0.9919 0.8778; neighbours 3 Ni at 1.89–2.09 Å, 3 Li at 2.07–2.11 Å
O ×1 at 0.2451 0.5919 0.9795; neighbours 3 Ni at 1.89–2.07 Å, 3 Li at 1.97–2.25 Å
O ×1 at 0.1242 0.1914 0.5856; neighbours 1 Ni at 1.91 Å, 2 Co at 1.93 Å, 3 Li at 2.06–2.24 Å
O ×1 at 0.1398 0.2091 0.8145; neighbours 1 Ni at 1.91 Å, 2 Co at 1.93 Å, 3 Li at 2.08–2.26 Å
Volume 329.2 Å³ per formula unit, formation energy -62.98 eV per formula unit

### Li2CoNiO4
Space group P2/m (No. 10), 8 atoms in the conventional cell
Cell: a = 4.968 Å, b = 2.790 Å, c = 4.983 Å, β = 110.69 °
Li ×1 at 0.0000 0.0000 0.5000; neighbours 6 O at 2.03–2.09 Å
Li ×1 at 0.5000 0.5000 0.5000; neighbours 6 O at 2.06–2.20 Å
Co ×1 at 0.0000 0.5000 0.0000; neighbours 6 O at 1.91 Å
Ni ×1 at 0.5000 0.0000 0.0000; neighbours 6 O at 1.90–2.07 Å
O ×2 at 0.2288 0.0000 0.2340; neighbours 2 Co at 1.91 Å, 3 Li at 2.03–2.06 Å, 1 Ni at 2.07 Å
O ×2 at 0.7445 0.5000 0.2092; neighbours 2 Ni at 1.90 Å, 1 Co at 1.91 Å, 3 Li at 2.09–2.20 Å
Volume 64.6 Å³ per formula unit, formation energy -13.26 eV per formula unit

### Li3Co4NiO8
Space group C2/m (No. 12), 32 atoms in the conventional cell
Cell: a = 9.891 Å, b = 5.667 Å, c = 5.679 Å, β = 124.37 °
Li ×4 at 0.2500 0.7500 0.0000; neighbours 6 O at 2.09–2.16 Å
Li ×2 at 0.5000 0.5000 0.0000; neighbours 6 O at 2.01–2.07 Å
Co ×2 at 0.0000 0.5000 0.0000; neighbours 6 O at 2.08–2.15 Å
Co ×2 at 0.0000 0.0000 0.5000; neighbours 6 O at 1.94 Å
Co ×4 at 0.2500 0.7500 0.5000; neighbours 6 O at 1.92 Å
Ni ×2 at 0.5000 0.0000 0.5000; neighbours 6 O at 2.02 Å
O ×4 at 0.2530 0.0000 0.2739; neighbours 2 Co at 1.92 Å, 1 Ni at 2.02 Å, 3 Li at 2.07–2.09 Å
O ×8 at 0.0148 0.2411 0.2722; neighbours 3 Co at 1.92–2.08 Å, 2 Li at 2.01–2.16 Å, 1 Ni at 2.02 Å
O ×4 at 0.2626 0.5000 0.2838; neighbours 4 Co at 1.92–2.15 Å, 2 Li at 2.10 Å
Volume 131.4 Å³ per formula unit, formation energy -25.16 eV per formula unit


Crystal structure

Li2CoNi3O8
Space group P4_12_12 (No. 92), 56 atoms in the conventional cell
Cell: a = 7.920 Å, c = 8.088 Å
Li ×8; neighbours 4 O at 1.89–1.94 Å
Co ×4; neighbours 6 O at 1.87–1.91 Å
Ni ×4; neighbours 6 O at 1.89–2.03 Å
Ni ×8; neighbours 6 O at 1.85–1.89 Å
O ×8; neighbours 2 Ni at 1.85–2.03 Å, 1 Co at 1.87 Å, 1 Li at 1.89 Å
O ×8; neighbours 2 Ni at 1.87–1.89 Å, 1 Co at 1.88 Å, 1 Li at 1.92 Å
O ×8; neighbours 3 Ni at 1.89 Å, 1 Li at 1.94 Å
O ×8; neighbours 2 Ni at 1.87 Å, 1 Co at 1.91 Å, 1 Li at 1.91 Å
Volume 126.8 Å³ per formula unit, formation energy -19.16 eV per formula unit